Relaxed crystal structures (computed, ±0.05 eV per atom)

Na3H2As3O10
Space group C2/c (No. 15), 144 atoms in the conventional cell
Cell: a = 10.847 Å, b = 9.668 Å, c = 18.777 Å, β = 103.45 °
Na ×8 at 0.1560 0.3734 0.4169
Na ×8 at 0.3609 0.4471 0.6119
Na ×4 at 0.0000 0.2512 0.2500
Na ×4 at 0.0000 0.8474 0.2500
As ×8 at 0.1357 0.1744 0.0976
As ×8 at 0.7770 0.5376 0.2408
As ×8 at 0.9305 0.6846 0.3913
H ×8 at 0.8524 0.8286 0.0806
H ×8 at 0.0765 0.6016 0.4911
O ×8 at 0.7211 0.6344 0.9564
O ×8 at 0.0054 0.2186 0.1254
O ×8 at 0.1706 0.3565 0.0772
O ×8 at 0.7619 0.6798 0.1833
O ×8 at 0.8263 0.4029 0.2026
O ×8 at 0.6489 0.5265 0.2730
O ×8 at 0.9066 0.5956 0.3091
O ×8 at 0.0471 0.5746 0.4393
O ×8 at 0.8117 0.6913 0.4318
O ×8 at 0.9966 0.8321 0.3760
Volume 239.4 Å³ per formula unit, formation energy −26.40 eV per formula unit

Na4HAsO5
Space group Pnma (No. 62), 44 atoms in the conventional cell
Cell: a = 8.888 Å, b = 7.363 Å, c = 8.217 Å
Na ×8 at 0.6288 0.0148 0.6536
Na ×4 at 0.8715 0.2500 0.7616
Na ×4 at 0.5000 0.0000 0.0000
As ×4 at 0.6373 0.2500 0.3513
H ×4 at 0.6644 0.2500 0.9518
O ×8 at 0.6294 0.0627 0.2349
O ×4 at 0.7910 0.2500 0.4711
O ×4 at 0.4840 0.2500 0.4754
O ×4 at 0.6162 0.2500 0.8470
Volume 134.4 Å³ per formula unit, formation energy −20.46 eV per formula unit